## Relaxed crystal structures (computed, ±0.03 eV per atom)

### Cu6Nd12O25
Space group C2/m (No. 12), 86 atoms in the conventional cell
Cell: a = 16.980 Å, b = 3.716 Å, c = 18.146 Å, β = 110.94 °
Nd ×4 at 0.1685 0.0000 0.4212; neighbours 9 O at 2.26–2.85 Å
Nd ×4 at 0.9471 0.5000 0.0707; neighbours 9 O at 2.26–2.65 Å
Nd ×4 at 0.9672 0.0000 0.2635; neighbours 9 O at 2.31–2.71 Å
Nd ×4 at 0.6505 0.0000 0.2340; neighbours 9 O at 2.28–2.74 Å
Nd ×4 at 0.8576 0.0000 0.3984; neighbours 10 O at 2.25–3.33 Å
Nd ×4 at 0.2384 0.0000 0.9021; neighbours 9 O at 2.25–2.76 Å
Cu ×4 at 0.3959 0.5000 0.9186; neighbours 6 O at 1.85–2.37 Å
Cu ×4 at 0.0169 0.5000 0.4255; neighbours 4 O at 1.87–1.91 Å
Cu ×4 at 0.1901 0.5000 0.7507; neighbours 6 O at 1.86–2.36 Å
O ×4 at 0.1882 0.0000 0.7514; neighbours 2 Cu at 1.86 Å, 4 Nd at 2.55–2.66 Å
O ×4 at 0.9306 0.5000 0.6895; neighbours 5 Nd at 2.28–2.81 Å
O ×4 at 0.7158 0.5000 0.3138; neighbours 1 Cu at 2.29 Å, 5 Nd at 2.36–2.99 Å
O ×4 at 0.6036 0.0000 0.0823; neighbours 2 Cu at 1.86 Å, 4 Nd at 2.58–2.60 Å
O ×4 at 0.7496 0.0000 0.4424; neighbours 4 Nd at 2.25–2.37 Å
O ×4 at 0.1701 0.0000 0.9877; neighbours 5 Nd at 2.25–2.76 Å, 1 Cu at 2.35 Å
O ×4 at 0.2886 0.5000 0.8423; neighbours 2 Cu at 1.85–1.89 Å, 4 Nd at 2.45–2.73 Å
O ×4 at 0.9830 0.0000 0.5876; neighbours 2 Cu at 1.87 Å, 4 Nd at 2.52–3.33 Å
O ×4 at 0.8790 0.5000 0.1573; neighbours 5 Nd at 2.26–2.71 Å, 1 Cu at 2.36 Å
O ×4 at 0.0870 0.5000 0.6627; neighbours 2 Cu at 1.90 Å, 4 Nd at 2.51–2.64 Å
O ×4 at 0.9728 0.0000 0.8325; neighbours 5 Nd at 2.31–2.74 Å, 1 Cu at 2.37 Å
O ×4 at 0.1166 0.5000 0.5136; neighbours 1 Cu at 1.87 Å, 4 Nd at 2.39–2.85 Å
O ×2 at 0.5000 0.5000 0.0000; neighbours 2 Cu at 1.85 Å, 4 Nd at 2.59 Å
Volume 534.7 Å³ per formula unit, formation energy −122.41 eV per formula unit

---

### CuNd2O4
Space group I4/mmm (No. 139), 14 atoms in the conventional cell
Cell: a = 3.922 Å, c = 11.990 Å
Nd ×4 at 0.5000 0.5000 0.1474; neighbours 8 O at 2.31–2.64 Å
Cu ×2 at 0.5000 0.5000 0.5000; neighbours 4 O at 1.96 Å
O ×4 at 0.0000 0.5000 0.2500; neighbours 4 Nd at 2.31 Å
O ×4 at 0.5000 0.0000 0.5000; neighbours 2 Cu at 1.96 Å, 4 Nd at 2.64 Å
Volume 92.2 Å³ per formula unit, formation energy −20.69 eV per formula unit

---

### Sr2Cu3Pb2NdO8
Space group P4/mmm (No. 123), 16 atoms in the conventional cell
Cell: a = 3.818 Å, c = 15.767 Å
Sr ×2 at 0.5000 0.5000 0.2223; neighbours 9 O at 2.53–2.75 Å
Nd ×1 at 0.5000 0.5000 0.0000; neighbours 8 O at 2.44 Å
Cu ×2 at 0.0000 0.0000 0.8914; neighbours 5 O at 1.92–2.27 Å
Cu ×1 at 0.5000 0.5000 0.5000; neighbours 2 O at 1.85 Å
Pb ×2 at 0.0000 0.0000 0.6128; neighbours 5 O at 2.12–2.70 Å
O ×2 at 0.5000 0.5000 0.6173; neighbours 1 Cu at 1.85 Å, 1 Sr at 2.53 Å, 4 Pb at 2.70 Å
O ×4 at 0.5000 0.0000 0.0966; neighbours 2 Cu at 1.92 Å, 2 Nd at 2.44 Å, 2 Sr at 2.75 Å
O ×2 at 0.0000 0.0000 0.2526; neighbours 1 Pb at 2.12 Å, 1 Cu at 2.27 Å, 4 Sr at 2.74 Å
Volume 229.9 Å³ per formula unit, formation energy −30.86 eV per formula unit

* * *

## Relaxed crystal structures (±3 kJ/mol per atom)

Sr2Cu3Pb2NdO8
Space group P2/m (No. 10), 16 atoms in the conventional cell
Cell: a = 3.849 Å, b = 3.815 Å, c = 15.712 Å, β = 90.78 °
Sr ×2 at 0.9859 0.0000 0.2775; neighbours 9 O at 2.56–2.77 Å
Nd ×1 at 0.0000 0.0000 0.5000; neighbours 8 O at 2.44 Å
Cu ×2 at 0.4938 0.5000 0.3912; neighbours 5 O at 1.92–2.26 Å
Cu ×1 at 0.0000 0.0000 0.0000; neighbours 2 O at 1.86 Å
Pb ×2 at 0.5075 0.5000 0.1117; neighbours 5 O at 2.13–3.03 Å
O ×2 at 0.4844 0.5000 0.2472; neighbours 1 Pb at 2.13 Å, 1 Cu at 2.26 Å, 4 Sr at 2.75 Å
O ×2 at 0.4947 0.0000 0.4037; neighbours 2 Cu at 1.92 Å, 2 Nd at 2.45 Å, 2 Sr at 2.76 Å
O ×2 at 0.9945 0.5000 0.4028; neighbours 2 Cu at 1.93 Å, 2 Nd at 2.44 Å, 2 Sr at 2.74 Å
O ×2 at 0.8972 0.0000 0.1155; neighbours 1 Cu at 1.86 Å, 4 Pb at 2.43–3.03 Å, 1 Sr at 2.56 Å
Volume 230.7 Å³ per formula unit, formation energy -2987 kJ/mol

Cu3NdRu4O12
Space group Im-3 (No. 204), 40 atoms in the conventional cell
Cell: a = 7.423 Å
Nd ×2 at 0.5000 0.5000 0.5000; neighbours 12 O at 2.59 Å
Cu ×6 at 0.0000 0.5000 0.5000; neighbours 4 O at 1.94 Å
Ru ×8 at 0.2500 0.7500 0.2500; neighbours 6 O at 1.99 Å
O ×24 at 0.8041 0.3280 0.5000; neighbours 1 Cu at 1.94 Å, 2 Ru at 1.99 Å, 1 Nd at 2.59 Å
Volume 204.5 Å³ per formula unit, formation energy -2557 kJ/mol